## Relaxed crystal structures (computed, from a machine-learned potential, ±0.05 eV per atom)

Cu2BiPO6
Space group Pnma (No. 62), 40 atoms in the conventional cell
Cell: a = 11.722 Å, b = 5.152 Å, c = 7.762 Å
Cu ×4 at 0.4274 0.2500 0.1844; neighbours 5 O at 1.93–2.34 Å
Cu ×4 at 0.0896 0.7500 0.3142; neighbours 5 O at 1.93–2.17 Å
Bi ×4 at 0.8922 0.7500 0.0239; neighbours 7 O at 2.18–2.83 Å
P ×4 at 0.1982 0.2500 0.5356; neighbours 4 O at 1.51–1.56 Å
O ×4 at 0.1998 0.7500 0.9165; neighbours 1 P at 1.51 Å, 1 Cu at 2.34 Å, 2 Bi at 2.83 Å
O ×8 at 0.3762 0.9969 0.0060; neighbours 1 P at 1.56 Å, 2 Cu at 1.99–2.02 Å
O ×4 at 0.7350 0.2500 0.7758; neighbours 1 P at 1.53 Å, 1 Cu at 2.17 Å, 1 Bi at 2.46 Å
O ×8 at 0.5056 0.9962 0.3240; neighbours 2 Cu at 1.93 Å, 2 Bi at 2.18–2.36 Å
Volume 117.2 Å³ per formula unit, formation energy -15.98 eV per formula unit

Tl4SnS4
Space group P2_1/c (No. 14), 36 atoms in the conventional cell
Cell: a = 8.229 Å, b = 8.160 Å, c = 15.302 Å, β = 103.40 °
Tl ×4 at 0.3988 0.7042 0.3639; neighbours 6 S at 3.05–3.47 Å
Tl ×4 at 0.6075 0.3245 0.3858; neighbours 5 S at 2.94–3.43 Å
Tl ×4 at 0.8006 0.8987 0.3679; neighbours 5 S at 3.04–3.49 Å
Tl ×4 at 0.9720 0.5162 0.3757; neighbours 5 S at 3.01–3.55 Å
Sn ×4 at 0.2073 0.3848 0.8788; neighbours 4 S at 2.39–2.40 Å
S ×4 at 0.0581 0.6852 0.2173; neighbours 1 Sn at 2.40 Å, 4 Tl at 3.01–3.16 Å
S ×4 at 0.3015 0.1484 0.9680; neighbours 1 Sn at 2.39 Å, 6 Tl at 3.06–3.49 Å
S ×4 at 0.4056 0.0530 0.2915; neighbours 1 Sn at 2.39 Å, 6 Tl at 2.94–3.55 Å
S ×4 at 0.8250 0.1204 0.5330; neighbours 1 Sn at 2.40 Å, 5 Tl at 3.03–3.53 Å
Volume 249.9 Å³ per formula unit, formation energy -3.70 eV per formula unit

LaCr4Al8
Space group I4/mmm (No. 139), 26 atoms in the conventional cell
Cell: a = 9.071 Å, c = 5.093 Å
La ×2 at 0.5000 0.5000 0.5000; neighbours 12 Al at 3.12–3.28 Å, 8 Cr at 3.45 Å, 2 La at 5.09 Å
Al ×8 at 0.0000 0.3435 0.0000; neighbours 4 Cr at 2.74 Å, 5 Al at 2.75–2.84 Å, 1 La at 3.12 Å
Al ×8 at 0.0000 0.7715 0.5000; neighbours 4 Cr at 2.61 Å, 6 Al at 2.75–2.93 Å, 2 La at 3.28 Å
Cr ×8 at 0.7500 0.7500 0.2500; neighbours 2 Cr at 2.55 Å, 8 Al at 2.61–2.74 Å, 2 La at 3.45 Å
Volume 209.5 Å³ per formula unit, formation energy -2.59 eV per formula unit
Same arrangement of atoms: CeFe4Al8, CeCr4Al8, PrFe4Al8

Hg2AlFe4O2F
Space group Cc (No. 9), 40 atoms in the conventional cell
Cell: a = 9.333 Å, b = 13.112 Å, c = 5.060 Å, β = 113.86 °
Al ×4 at 0.4578 0.4272 0.2717; neighbours 2 F at 1.87 Å, 3 Fe at 2.72–2.76 Å, 2 Hg at 2.83–2.96 Å
Fe ×4 at 0.4700 0.8507 0.2111; neighbours 2 O at 1.93–1.98 Å, 5 Fe at 2.55–2.71 Å, 4 Hg at 2.74–3.27 Å
Fe ×4 at 0.4806 0.2190 0.2239; neighbours 2 O at 2.05–2.10 Å, 3 Fe at 2.67–2.80 Å, 4 Hg at 2.75–3.27 Å, 1 Al at 2.76 Å
Fe ×4 at 0.6978 0.0068 0.8446; neighbours 2 O at 1.99–2.03 Å, 3 Fe at 2.54–2.70 Å, 2 Al at 2.72–2.74 Å, 2 Hg at 2.74–2.75 Å
Fe ×4 at 0.3676 0.9749 0.7721; neighbours 3 O at 1.91–2.05 Å, 5 Fe at 2.55–2.80 Å, 1 Hg at 2.85 Å
Hg ×4 at 0.8231 0.1663 0.2220; neighbours 6 Fe at 2.74–3.27 Å, 1 Al at 2.83 Å, 1 Hg at 2.85 Å
Hg ×4 at 0.6798 0.3001 0.7434; neighbours 5 Fe at 2.74–2.86 Å, 1 Hg at 2.85 Å, 1 Al at 2.96 Å
O ×4 at 0.5824 0.0921 0.4861; neighbours 5 Fe at 1.98–2.10 Å
O ×4 at 0.3649 0.8969 0.4487; neighbours 4 Fe at 1.91–2.05 Å
F ×4 at 0.0748 0.9904 0.0915; neighbours 2 Al at 1.87 Å
Volume 141.6 Å³ per formula unit, formation energy -6.71 eV per formula unit

* * *

## Crystal structures of Mg14CuBiO16 (±5 kcal/mol)

1) Pmmm, 317.5 Å³ per formula unit, relative energy 2.9 kcal/mol; a = 4.304 Å, b = 8.585 Å, c = 8.594 Å
   Mg: 6 O at 1.97–2.32 Å
   Cu: 6 O at 2.05–2.32 Å
   Bi: 6 O at 2.15–2.31 Å
   O: 4 to 6 Mg at 1.97–2.32 Å, 0 to 2 Cu at 2.05–2.32 Å, 0 to 2 Bi at 2.15–2.31 Å
2) P4/mmm, 317.0 Å³ per formula unit, relative energy 0.0 kcal/mol; a = 8.589 Å, c = 4.297 Å
   Mg: 6 O at 2.00–2.30 Å
   Cu: 6 O at 2.15–2.27 Å
   Bi: 6 O at 2.15–2.28 Å
   O: 4 to 6 Mg at 2.00–2.30 Å, 0 to 2 Cu at 2.15–2.27 Å, 0 to 2 Bi at 2.15–2.28 Å

* * *

## Crystal structures of Cu3Bi2P2O14 (±7 meV/atom)

a) P-1, 267.4 Å³ per formula unit, relative energy 50 meV/atom
   Cu: 4 O at 1.80–1.96 Å
   Bi: 5 to 6 O at 2.10–2.70 Å
   P: 4 O at 1.51–1.60 Å
   O: 0 to 1 P at 1.51–1.60 Å, 0 to 2 Bi at 2.10–2.70 Å, 0 to 2 Cu at 1.80–1.96 Å, 0 to 1 O at 1.40–1.44 Å

b) P-1, 300.0 Å³ per formula unit, relative energy 0 meV/atom
   Cu: 4 O at 1.88–1.97 Å
   Bi: 6 O at 2.09–2.88 Å
   P: 4 O at 1.52–1.56 Å
   O: 0 to 1 O at 1.30 Å, 0 to 2 Cu at 1.88–1.97 Å, 0 to 1 P at 1.52–1.56 Å, 0 to 2 Bi at 2.09–2.88 Å

* * *

## Crystal structures of Cu4Bi4S9 (±11 kJ/mol)

a) Pnma, 356.8 Å³ per formula unit, energy above the lowest 16.7 kJ/mol
   Cu: 4 S at 2.23–2.80 Å
   Bi: 5 to 7 S at 2.54–3.19 Å
   S: 0 to 3 Cu at 2.23–2.80 Å, 0 to 4 Bi at 2.54–3.19 Å, 0 to 1 S at 2.10 Å

b) Pnma, 356.9 Å³ per formula unit, energy above the lowest 0.0 kJ/mol
   Cu: 4 S at 2.23–2.87 Å
   Bi: 5 to 7 S at 2.56–3.40 Å
   S: 0 to 3 Cu at 2.23–2.87 Å, 0 to 5 Bi at 2.56–3.40 Å, 0 to 1 S at 2.10 Å

* * *

## Crystal structures of Mg14CuBi (±10 kJ/mol)

A) Amm2, 355.1 Å³ per formula unit, energy above the lowest 8.5 kJ/mol
   Mg: 8 to 12 Mg at 3.06–3.34 Å, 0 to 1 Cu at 2.88–3.10 Å, 0 to 2 Bi at 3.08–3.21 Å
   Cu: 8 Mg at 2.88–3.10 Å, 2 Bi at 3.22 Å
   Bi: 10 Mg at 3.08–3.21 Å, 2 Cu at 3.22 Å
B) P-6m2, 352.9 Å³ per formula unit, energy above the lowest 0.0 kJ/mol
   Mg: 10 to 12 Mg at 3.04–3.27 Å, 0 to 2 Cu at 3.01–3.15 Å, 0 to 2 Bi at 3.15–3.25 Å
   Cu: 12 Mg at 3.01–3.15 Å
   Bi: 12 Mg at 3.15–3.25 Å

* * *

## Relaxed crystal structures (±0.05 eV per atom)

MgCuBi
Space group F-43m (No. 216), 12 atoms in the conventional cell
Cell: a = 6.326 Å
Mg ×4 at 0.5000 0.5000 0.5000
Cu ×4 at 0.2500 0.2500 0.2500
Bi ×4 at 0.0000 0.5000 0.5000
Volume 63.3 Å³ per formula unit, formation energy −0.58 eV per formula unit

KAlMo2O8
Space group P-3m1 (No. 164), 12 atoms in the conventional cell
Cell: a = 5.545 Å, c = 6.921 Å
K ×1 at 0.0000 0.0000 0.0000
Al ×1 at 0.0000 0.0000 0.5000
Mo ×2 at 0.6667 0.3333 0.7406
O ×6 at 0.1579 0.8421 0.3393
O ×2 at 0.6667 0.3333 0.9892
Volume 184.3 Å³ per formula unit, formation energy −28.51 eV per formula unit

CsSc3Cu2Te6
Space group C2/m (No. 12), 24 atoms in the conventional cell
Cell: a = 17.673 Å, b = 4.115 Å, c = 10.268 Å, β = 113.19 °
Cs ×2 at 0.0000 0.0000 0.5000
Sc ×4 at 0.2886 0.0000 0.8649
Sc ×2 at 0.0000 0.0000 0.0000
Cu ×4 at 0.2762 0.0000 0.5833
Te ×4 at 0.0717 0.5000 0.2139
Te ×4 at 0.1403 0.0000 0.9231
Te ×4 at 0.2013 0.5000 0.6511
Volume 343.2 Å³ per formula unit, formation energy −14.06 eV per formula unit

Li2CuCrO4
Space group Imma (No. 74), 32 atoms in the conventional cell
Cell: a = 5.765 Å, b = 5.798 Å, c = 8.161 Å
Li ×4 at 0.7500 0.2500 0.7500
Li ×4 at 0.0000 0.5000 0.5000
Cr ×4 at 0.7500 0.7500 0.7500
Cu ×4 at 0.5000 0.0000 0.5000
O ×8 at 0.0000 0.9823 0.7543
O ×8 at 0.7389 0.2500 0.4887
Volume 68.2 Å³ per formula unit, formation energy −14.52 eV per formula unit

Li2CuMn3O8
Space group P2_12_12_1 (No. 19), 56 atoms in the conventional cell
Cell: a = 7.844 Å, b = 8.235 Å, c = 8.269 Å
Li ×4 at 0.6270 0.3708 0.8801
Li ×4 at 0.4953 0.0037 0.9997
Mn ×4 at 0.6290 0.6269 0.1307
Mn ×4 at 0.6265 0.8762 0.3674
Mn ×4 at 0.6261 0.1247 0.6213
Cu ×4 at 0.7738 0.2544 0.2453
O ×4 at 0.6380 0.3518 0.6265
O ×4 at 0.6360 0.1186 0.8441
O ×4 at 0.6321 0.8617 0.1351
O ×4 at 0.6201 0.6529 0.3557
O ×4 at 0.6358 0.8924 0.5929
O ×4 at 0.6184 0.1125 0.3856
O ×4 at 0.6182 0.4008 0.1312
O ×4 at 0.6127 0.6166 0.8988
Volume 133.5 Å³ per formula unit, formation energy −26.04 eV per formula unit

LiNiPO4
Space group P6_1 (No. 169), 168 atoms in the conventional cell
Cell: a = 9.498 Å, c = 22.547 Å
Li ×6 at 0.8051 0.6916 0.1635
Li ×6 at 0.7555 0.6806 0.7528
Li ×6 at 0.7731 0.6367 0.4241
Li ×6 at 0.6811 0.3801 0.5833
Ni ×6 at 0.0454 0.0864 0.5654
Ni ×6 at 0.5514 0.5445 0.8766
Ni ×6 at 0.4513 0.3956 0.0258
Ni ×6 at 0.5179 0.4596 0.6832
P ×6 at 0.8061 0.7235 0.6205
P ×6 at 0.7638 0.6583 0.2967
P ×6 at 0.7746 0.6379 0.9699
P ×6 at 0.6441 0.3488 0.1224
O ×6 at 0.7721 0.7246 0.9122
O ×6 at 0.9293 0.8192 0.3019
O ×6 at 0.6934 0.6882 0.6738
O ×6 at 0.9637 0.8570 0.7632
O ×6 at 0.7694 0.7398 0.0215
O ×6 at 0.6652 0.6404 0.3520
O ×6 at 0.9561 0.7154 0.6386
O ×6 at 0.6315 0.5027 0.1312
O ×6 at 0.7066 0.5918 0.5744
O ×6 at 0.0045 0.6784 0.4067
O ×6 at 0.9181 0.6091 0.9722
O ×6 at 0.6164 0.4717 0.9651
O ×6 at 0.7955 0.5151 0.2925
O ×6 at 0.5990 0.4197 0.4404
O ×6 at 0.7217 0.4672 0.7347
O ×6 at 0.6559 0.4146 0.8437
Volume 73.4 Å³ per formula unit, formation energy −15.53 eV per formula unit

MgCd2Mo2Te2O12
Space group P1 (No. 1), 19 atoms in the conventional cell
Cell: a = 5.201 Å, b = 5.271 Å, c = 10.039 Å, α = 92.22 °, β = 91.55 °, γ = 90.29 °
Mg ×1 at 0.4766 0.4964 0.9928
Cd ×1 at 0.9931 0.0142 0.4862
Cd ×1 at 0.5222 0.5131 0.4999
Te ×1 at 0.5221 0.0263 0.7231
Te ×1 at 0.9948 0.4900 0.2636
Mo ×1 at 0.9848 0.5523 0.7713
Mo ×1 at 0.5186 0.0124 0.2169
O ×1 at 0.7514 0.6451 0.8897
O ×1 at 0.3586 0.7495 0.1215
O ×1 at 0.2090 0.3642 0.8704
O ×1 at 0.6243 0.2147 0.0914
O ×1 at 0.2546 0.7479 0.7023
O ×1 at 0.7250 0.7882 0.3152
O ×1 at 0.8116 0.2982 0.6638
O ×1 at 0.2319 0.1899 0.2898
O ×1 at 0.7421 0.7984 0.6278
O ×1 at 0.1667 0.6481 0.4094
O ×1 at 0.3521 0.1645 0.5783
O ×1 at 0.7606 0.2867 0.3578
Volume 274.9 Å³ per formula unit, formation energy −31.37 eV per formula unit

Dy3Ru4Si12
Space group Cmce (No. 64), 76 atoms in the conventional cell
Cell: a = 18.414 Å, b = 8.070 Å, c = 8.070 Å
Dy ×4 at 0.0000 0.5000 0.0000
Dy ×8 at 0.7500 0.7478 0.2500
Si ×8 at 0.7060 0.5000 0.0000
Si ×8 at 0.5000 0.1677 0.3323
Si ×16 at 0.8827 0.9947 0.2285
Si ×16 at 0.8827 0.7715 0.0055
Ru ×8 at 0.8311 0.5000 0.0000
Ru ×8 at 0.5000 0.3739 0.1261
Volume 299.8 Å³ per formula unit, formation energy −11.99 eV per formula unit